CePt2In7 polymorphs (computed, from a machine-learned potential, ±1.5 kcal/mol)

1) I4/mmm, 229.7 Å³ per formula unit, energy above the lowest 25.2 kcal/mol
   Ce: 12 In at 3.18–3.38 Å, 4 Ce at 4.49 Å
   In: 2 Pt at 2.77 Å, 7 In at 3.17–3.38 Å, 2 Ce at 3.38 Å
   In: 4 Ce at 3.18 Å, 8 In at 3.38 Å
   In: 4 Pt at 2.72 Å, 6 In at 3.17 Å
   Pt: 8 In at 2.72–2.77 Å

2) I4/mmm, 224.1 Å³ per formula unit, energy above the lowest 0.0 kcal/mol
   Ce: 12 In at 3.23 Å, 2 Pt at 3.73 Å, 4 Ce at 4.57 Å
   In: 4 Ce at 3.23 Å, 8 In at 3.24 Å
   In: 4 Pt at 2.81 Å, 6 In at 3.06–3.23 Å
   In: 2 Pt at 2.70 Å, 7 In at 3.06–3.24 Å, 2 Ce at 3.24 Å
   Pt: 8 In at 2.70–2.81 Å, 1 Ce at 3.73 Å

CePtSn polymorphs (±0.5 kcal/mol)

a) P-62m, 67.4 Å³ per formula unit, energy above the lowest 0.3 kcal/mol; a = 7.526 Å, c = 4.122 Å
   Ce (0.410, 0.410, 0.000): 5 Pt at 3.07–3.09 Å, 6 Sn at 3.27–3.40 Å, 6 Ce at 3.94–4.12 Å
   Sn (0.000, 0.253, 0.500): 4 Pt at 2.80–2.86 Å, 6 Ce at 3.27–3.40 Å, 2 Sn at 3.29 Å
   Pt (0.333, 0.667, 0.500): 3 Sn at 2.86 Å, 6 Ce at 3.07 Å
   Pt (0.000, 0.000, 0.000): 6 Sn at 2.80 Å, 3 Ce at 3.09 Å

b) Pnma, 67.9 Å³ per formula unit, energy above the lowest 0.0 kcal/mol; a = 7.391 Å, b = 4.607 Å, c = 7.973 Å
   Ce (0.488, 0.250, 0.804): 6 Pt at 3.06–3.55 Å, 6 Sn at 3.21–3.38 Å, 6 Ce at 3.80–4.61 Å
   Sn (0.676, 0.750, 0.584): 4 Pt at 2.70–2.86 Å, 6 Ce at 3.21–3.38 Å
   Pt (0.788, 0.750, 0.910): 4 Sn at 2.70–2.86 Å, 6 Ce at 3.06–3.55 Å

CePt2Ge2 polymorphs (±3 kJ/mol)

A) P4/nmm, 92.3 Å³ per formula unit, relative energy 0.0 kJ/mol; a = 4.314 Å, c = 9.920 Å; origin choice 2
   Ce (0.750, 0.750, 0.253): 9 Ge at 3.27–3.81 Å, 9 Pt at 3.29–3.67 Å, 4 Ce at 4.31 Å
   Ge (0.250, 0.750, 0.500): 4 Pt at 2.48 Å, 4 Ce at 3.27 Å
   Ge (0.250, 0.250, 0.132): 5 Pt at 2.44–2.52 Å, 5 Ce at 3.28–3.81 Å
   Pt (0.750, 0.250, 0.000): 4 Ge at 2.52 Å, 4 Pt at 3.05 Å, 4 Ce at 3.31 Å
   Pt (0.750, 0.750, 0.623): 5 Ge at 2.44–2.48 Å, 5 Ce at 3.29–3.67 Å
B) I4/mmm, 92.5 Å³ per formula unit, relative energy 46.0 kJ/mol; a = 4.285 Å, c = 10.071 Å
   Ce (0.000, 0.000, 0.000): 10 Ge at 3.27–3.81 Å, 8 Pt at 3.31 Å, 4 Ce at 4.29 Å
   Ge (0.500, 0.500, 0.122): 1 Ge at 2.45 Å, 4 Pt at 2.50 Å, 5 Ce at 3.27–3.81 Å
   Pt (0.000, 0.500, 0.250): 4 Ge at 2.50 Å, 4 Pt at 3.03 Å, 4 Ce at 3.31 Å